# Relaxed crystal structures (calculated, ±0.7 kcal/mol per atom)

### Co4NdSmO12
Space group P4/mmm (No. 123), 18 atoms in the conventional cell
Cell: a = 5.229 Å, c = 7.394 Å
Nd ×1; neighbours 12 O at 2.61 Å
Sm ×1; neighbours 12 O at 2.60 Å
Co ×4; neighbours 6 O at 1.85 Å
O ×8; neighbours 2 Co at 1.85 Å, 1 Sm at 2.60 Å, 1 Nd at 2.63 Å
O ×2; neighbours 2 Co at 1.85 Å, 2 Sm at 2.61 Å
O ×2; neighbours 2 Co at 1.85 Å, 2 Nd at 2.61 Å
Volume 202.2 Å³ per formula unit, formation energy -584 kcal/mol

### SrCo4NdO12
Space group P4/mmm (No. 123), 18 atoms in the conventional cell
Cell: a = 5.277 Å, c = 7.447 Å
Sr ×1; neighbours 12 O at 2.64–2.72 Å
Nd ×1; neighbours 12 O at 2.55–2.64 Å
Co ×4; neighbours 6 O at 1.84–1.89 Å
O ×8; neighbours 2 Co at 1.87 Å, 1 Nd at 2.55 Å, 1 Sr at 2.72 Å
O ×2; neighbours 2 Co at 1.84 Å, 2 Sr at 2.64 Å
O ×2; neighbours 2 Co at 1.89 Å, 2 Nd at 2.64 Å
Volume 207.3 Å³ per formula unit, formation energy -522 kcal/mol